Crystal structures (computed, ±0.05 eV/atom)

### Mn3Al4FeH16P4O28
Space group C2 (No. 5), 112 atoms in the conventional cell
Cell: a = 7.351 Å, b = 10.536 Å, c = 12.818 Å, β = 90.15 °
Mn ×2 at 0.5000 0.8580 0.0000; neighbours 6 O at 2.08–2.35 Å
Mn ×2 at 0.5000 0.3571 0.0000; neighbours 6 O at 2.08–2.32 Å
Mn ×2 at 0.5000 0.1433 0.5000; neighbours 6 O at 2.08–2.34 Å
Al ×4 at 0.0011 0.9995 0.7480; neighbours 6 O at 1.82–2.04 Å
Al ×4 at 0.4998 1.0000 0.7497; neighbours 6 O at 1.82–2.04 Å
Fe ×2 at 0.5000 0.6406 0.5000; neighbours 6 O at 2.01–2.33 Å
P ×4 at 0.2514 0.8902 0.4273; neighbours 4 O at 1.52–1.55 Å
P ×4 at 0.7503 0.1091 0.0744; neighbours 4 O at 1.52–1.55 Å
H ×4 at 0.4666 0.7158 0.3235; neighbours 1 O at 0.96 Å
H ×4 at 0.4612 0.7845 0.1814; neighbours 1 O at 0.96 Å
H ×4 at 0.4639 0.2847 0.8184; neighbours 1 O at 0.96 Å
H ×4 at 0.4623 0.2161 0.6808; neighbours 1 O at 0.96 Å
H ×4 at 0.2502 0.9748 0.6131; neighbours 1 O at 1.05 Å
H ×4 at 0.7500 0.1395 0.8038; neighbours 1 O at 0.97 Å
H ×4 at 0.2472 0.0263 0.1158; neighbours 1 O at 1.04 Å
H ×4 at 0.7498 0.8612 0.3059; neighbours 1 O at 0.97 Å
O ×4 at 0.5107 0.6330 0.3435; neighbours 1 H at 0.96 Å, 1 Al at 1.83 Å, 1 Fe at 2.01 Å
O ×4 at 0.5115 0.8654 0.1619; neighbours 1 H at 0.96 Å, 1 Al at 1.82 Å, 1 Mn at 2.08 Å
O ×4 at 0.5121 0.3662 0.8380; neighbours 1 H at 0.96 Å, 1 Al at 1.82 Å, 1 Mn at 2.08 Å
O ×4 at 0.5119 0.1348 0.6618; neighbours 1 H at 0.96 Å, 1 Al at 1.82 Å, 1 Mn at 2.08 Å
O ×4 at 0.4163 0.6052 0.1472; neighbours 1 P at 1.54 Å, 1 Al at 1.85 Å
O ×4 at 0.4190 0.8960 0.3564; neighbours 1 P at 1.53 Å, 1 Al at 1.85 Å
O ×4 at 0.4174 0.3942 0.6433; neighbours 1 P at 1.53 Å, 1 Al at 1.84 Å
O ×4 at 0.4200 0.1034 0.8569; neighbours 1 P at 1.53 Å, 1 Al at 1.85 Å
O ×4 at 0.7471 0.7662 0.5117; neighbours 1 P at 1.52 Å, 1 Fe at 2.25 Å, 1 Mn at 2.27 Å
O ×4 at 0.2490 0.2330 0.9867; neighbours 1 P at 1.52 Å, 2 Mn at 2.26 Å
O ×4 at 0.2498 0.9533 0.6930; neighbours 2 H at 0.97–1.05 Å, 2 Al at 2.02 Å
O ×4 at 0.7515 0.0475 0.8052; neighbours 2 H at 0.97–1.04 Å, 2 Al at 2.04 Å
O ×4 at 0.2503 0.0056 0.5021; neighbours 1 P at 1.55 Å, 1 Fe at 2.33 Å, 1 Mn at 2.34 Å
O ×4 at 0.7531 0.9948 0.9987; neighbours 1 P at 1.55 Å, 2 Mn at 2.32–2.35 Å
Volume 496.4 Å³ per formula unit, formation energy -2.056 eV/atom

---

### Nd3IrO7
Space group P2_1/c (No. 14), 44 atoms in the conventional cell
Cell: a = 6.557 Å, b = 7.429 Å, c = 13.062 Å, β = 111.48 °
Nd ×4 at 0.4723 0.4998 0.2439; neighbours 7 O at 2.29–2.74 Å
Nd ×4 at 0.5893 0.2573 0.5162; neighbours 8 O at 2.28–2.89 Å
Nd ×4 at 0.0299 0.2465 0.2920; neighbours 8 O at 2.26–3.24 Å
Ir ×2 at 0.0000 0.5000 0.5000; neighbours 6 O at 1.92–2.03 Å
Ir ×2 at 0.0000 0.5000 0.0000; neighbours 6 O at 1.93–2.01 Å
O ×4 at 0.9044 0.2497 0.9489; neighbours 2 Ir at 1.99 Å, 2 Nd at 2.47–2.52 Å
O ×4 at 0.3034 0.4582 0.0201; neighbours 1 Ir at 1.93 Å, 4 Nd at 2.43–3.24 Å
O ×4 at 0.3291 0.4591 0.5533; neighbours 1 Ir at 2.03 Å, 3 Nd at 2.43–2.51 Å
O ×4 at 0.0774 0.4584 0.1616; neighbours 1 Ir at 2.01 Å, 3 Nd at 2.40–2.43 Å
O ×4 at 0.9845 0.4507 0.6413; neighbours 1 Ir at 1.92 Å, 3 Nd at 2.38–2.89 Å
O ×4 at 0.3944 0.2608 0.8295; neighbours 4 Nd at 2.26–2.38 Å
O ×4 at 0.6618 0.2282 0.7001; neighbours 4 Nd at 2.28–2.42 Å
Volume 148.0 Å³ per formula unit, formation energy -2.888 eV/atom

---

### Ta11O2
Space group P-1 (No. 2), 26 atoms in the conventional cell
Cell: a = 7.157 Å, b = 7.695 Å, c = 9.125 Å, α = 106.89 °, β = 108.49 °, γ = 100.15 °
Ta ×2 at 0.1728 0.5073 0.9184; neighbours 2 O at 2.21–2.24 Å, 13 Ta at 2.78–3.45 Å
Ta ×2 at 0.5833 0.7482 0.0896; neighbours 13 Ta at 2.83–3.55 Å
Ta ×2 at 0.9306 0.7884 0.9309; neighbours 1 O at 2.08 Å, 11 Ta at 2.73–3.32 Å
Ta ×2 at 0.8916 0.7171 0.4033; neighbours 1 O at 1.99 Å, 10 Ta at 2.77–3.26 Å
Ta ×2 at 0.9950 0.0004 0.2634; neighbours 1 O at 2.15 Å, 10 Ta at 2.82–3.39 Å
Ta ×2 at 0.1642 0.4941 0.4059; neighbours 1 O at 2.27 Å, 12 Ta at 2.77–3.33 Å
Ta ×2 at 0.2895 0.7989 0.2834; neighbours 2 O at 2.02–2.08 Å, 9 Ta at 2.81–3.28 Å
Ta ×2 at 0.2556 0.7465 0.7410; neighbours 13 Ta at 2.80–3.55 Å
Ta ×2 at 0.4216 0.2268 0.4200; neighbours 1 O at 2.17 Å, 10 Ta at 2.88–3.17 Å
Ta ×2 at 0.6630 0.0017 0.9229; neighbours 13 Ta at 2.73–3.45 Å
Ta ×2 at 0.5162 0.5149 0.7575; neighbours 1 O at 2.27 Å, 13 Ta at 2.79–3.43 Å
O ×1 at 0.0000 0.0000 0.5000; neighbours 4 Ta at 1.99–2.15 Å
O ×2 at 0.8429 0.4932 0.8410; neighbours 6 Ta at 2.08–2.27 Å
O ×1 at 0.5000 0.0000 0.5000; neighbours 4 Ta at 2.02–2.17 Å
Volume 217.8 Å³ per formula unit, formation energy -0.493 eV/atom

---

### LiNi2P3O12
Space group P-1 (No. 2), 36 atoms in the conventional cell
Cell: a = 4.569 Å, b = 4.624 Å, c = 18.240 Å, α = 90.38 °, β = 92.56 °, γ = 112.88 °
Li ×2 at 0.0144 0.0116 0.3340; neighbours 6 O at 2.04–2.22 Å
Ni ×1 at 0.0000 0.0000 0.0000; neighbours 6 O at 1.95–2.12 Å
Ni ×2 at 0.9666 0.9762 0.8331; neighbours 6 O at 1.84–1.90 Å
Ni ×1 at 0.0000 0.0000 0.5000; neighbours 6 O at 1.83–1.88 Å
P ×2 at 0.3652 0.6646 0.0883; neighbours 4 O at 1.49–1.58 Å
P ×2 at 0.3432 0.6328 0.4237; neighbours 4 O at 1.51–1.55 Å
P ×2 at 0.6913 0.3930 0.2429; neighbours 4 O at 1.51–1.56 Å
O ×2 at 0.7957 0.3177 0.3196; neighbours 1 P at 1.54 Å, 1 Li at 2.04 Å
O ×2 at 0.6783 0.7528 0.7563; neighbours 1 P at 1.56 Å, 1 Ni at 1.88 Å, 1 Li at 2.22 Å
O ×2 at 0.2541 0.7482 0.0169; neighbours 1 P at 1.49 Å, 1 Ni at 1.95 Å
O ×2 at 0.7524 0.7053 0.9089; neighbours 1 P at 1.58 Å, 2 Ni at 1.90–2.12 Å
O ×2 at 0.7116 0.7847 0.4220; neighbours 1 P at 1.55 Å, 1 Ni at 1.88 Å, 1 Li at 2.16 Å
O ×2 at 0.8035 0.7552 0.2393; neighbours 1 P at 1.55 Å, 1 Ni at 1.88 Å, 1 Li at 2.06 Å
O ×2 at 0.2360 0.2718 0.4285; neighbours 1 P at 1.55 Å, 1 Ni at 1.88 Å, 1 Li at 2.08 Å
O ×2 at 0.7406 0.7925 0.0898; neighbours 1 P at 1.58 Å, 2 Ni at 1.90–2.08 Å
O ×2 at 0.2357 0.7054 0.3468; neighbours 1 P at 1.55 Å, 1 Li at 2.04 Å
O ×2 at 0.2701 0.7835 0.1576; neighbours 1 P at 1.52 Å, 1 Ni at 1.84 Å
O ×2 at 0.7702 0.2435 0.5110; neighbours 1 P at 1.51 Å, 1 Ni at 1.83 Å
O ×2 at 0.1990 0.7324 0.8227; neighbours 1 P at 1.51 Å, 1 Ni at 1.84 Å
Volume 177.2 Å³ per formula unit, formation energy -1.777 eV/atom

---

### Li4Ni3Cr3W2O16
Space group P1 (No. 1), 28 atoms in the conventional cell
Cell: a = 5.810 Å, b = 5.821 Å, c = 9.486 Å, α = 89.71 °, β = 89.78 °, γ = 60.59 °
Li ×1 at 0.6741 0.6519 0.9084; neighbours 4 O at 1.89–1.97 Å
Li ×1 at 0.9928 0.0189 0.9853; neighbours 4 O at 1.79–2.02 Å
Li ×1 at 0.0099 0.0040 0.4916; neighbours 4 O at 1.76–1.98 Å
Li ×1 at 0.3302 0.3298 0.4041; neighbours 4 O at 1.94–1.98 Å
Cr ×1 at 0.8272 0.3484 0.2169; neighbours 6 O at 1.92–2.11 Å
Cr ×1 at 0.3412 0.8381 0.2173; neighbours 6 O at 1.92–2.11 Å
Cr ×1 at 0.2049 0.1462 0.7284; neighbours 6 O at 1.80–2.37 Å
Ni ×1 at 0.8240 0.8382 0.2164; neighbours 6 O at 1.94–2.16 Å
Ni ×1 at 0.6570 0.1693 0.7092; neighbours 6 O at 1.95–2.11 Å
Ni ×1 at 0.1677 0.6546 0.7109; neighbours 6 O at 1.96–2.11 Å
W ×1 at 0.6733 0.6660 0.4907; neighbours 6 O at 1.83–2.08 Å
W ×1 at 0.3319 0.3544 0.9933; neighbours 6 O at 1.82–2.17 Å
O ×1 at 0.8211 0.3480 0.5856; neighbours 1 W at 1.84 Å, 1 Li at 1.96 Å, 1 Ni at 2.08 Å, 1 Cr at 2.37 Å
O ×1 at 0.5138 0.5240 0.3419; neighbours 2 Cr at 1.98 Å, 1 Li at 1.98 Å, 1 W at 2.08 Å
O ×1 at 0.6621 0.6679 0.1076; neighbours 1 Li at 1.89 Å, 2 Cr at 1.92 Å, 1 Ni at 1.97 Å
O ×1 at 0.0004 0.0088 0.3060; neighbours 1 Li at 1.76 Å, 2 Cr at 1.92 Å, 1 Ni at 1.94 Å
O ×1 at 0.0067 0.0066 0.7963; neighbours 1 Li at 1.79 Å, 1 Cr at 1.82 Å, 2 Ni at 1.95 Å
O ×1 at 0.3512 0.8275 0.5923; neighbours 1 W at 1.89 Å, 1 Li at 1.98 Å, 1 Cr at 2.07 Å, 1 Ni at 2.11 Å
O ×1 at 0.9574 0.5153 0.3478; neighbours 1 Cr at 1.95 Å, 1 Li at 1.96 Å, 1 W at 1.98 Å, 1 Ni at 2.06 Å
O ×1 at 0.5085 0.9619 0.3492; neighbours 1 Cr at 1.93 Å, 1 Li at 1.94 Å, 1 W at 2.01 Å, 1 Ni at 2.04 Å
O ×1 at 0.1729 0.1770 0.0942; neighbours 1 W at 1.94 Å, 1 Li at 1.99 Å, 2 Cr at 2.07–2.10 Å
O ×1 at 0.8294 0.8288 0.5823; neighbours 1 W at 1.83 Å, 1 Li at 1.98 Å, 2 Ni at 2.10 Å
O ×1 at 0.4775 0.0232 0.8494; neighbours 1 Cr at 1.80 Å, 1 Li at 1.96 Å, 1 Ni at 2.10 Å, 1 W at 2.17 Å
O ×1 at 0.0476 0.4527 0.8513; neighbours 1 Cr at 1.95 Å, 1 Li at 1.97 Å, 1 W at 1.99 Å, 1 Ni at 2.10 Å
O ×1 at 0.3112 0.3193 0.6079; neighbours 1 Cr at 1.82 Å, 1 Li at 1.94 Å, 2 Ni at 1.97–2.00 Å
O ×1 at 0.6531 0.1819 0.0869; neighbours 1 W at 1.86 Å, 1 Li at 1.97 Å, 1 Cr at 2.11 Å, 1 Ni at 2.13 Å
O ×1 at 0.4796 0.4709 0.8503; neighbours 1 W at 1.89 Å, 1 Li at 1.97 Å, 2 Ni at 2.04–2.07 Å
O ×1 at 0.1740 0.6672 0.0864; neighbours 1 W at 1.82 Å, 1 Li at 2.02 Å, 1 Cr at 2.11 Å, 1 Ni at 2.16 Å
Volume 279.5 Å³ per formula unit, formation energy -2.064 eV/atom

---

### SrHfO3
Space group Pnma (No. 62), 20 atoms in the conventional cell
Cell: a = 5.783 Å, b = 8.141 Å, c = 5.752 Å
Sr ×4 at 0.5273 0.2500 0.0058; neighbours 12 O at 2.52–3.39 Å
Hf ×4 at 0.0000 0.0000 0.0000; neighbours 6 O at 2.08 Å
O ×8 at 0.2835 0.4630 0.2164; neighbours 2 Hf at 2.08 Å, 4 Sr at 2.54–3.39 Å
O ×4 at 0.9840 0.2500 0.9295; neighbours 2 Hf at 2.08 Å, 4 Sr at 2.52–3.26 Å
Volume 67.7 Å³ per formula unit, formation energy -3.733 eV/atom

---

### Nb3Bi
Space group Cmmm (No. 65), 8 atoms in the conventional cell
Cell: a = 3.519 Å, b = 5.070 Å, c = 8.903 Å
Nb ×4 at 0.0000 0.0000 0.7384; neighbours 10 Nb at 2.76–3.52 Å, 4 Bi at 2.92–3.44 Å
Nb ×2 at 0.0000 0.5000 0.5000; neighbours 14 Nb at 2.76–3.52 Å
Bi ×2 at 0.0000 0.5000 0.0000; neighbours 8 Nb at 2.92–3.44 Å, 6 Bi at 3.09–3.52 Å
Volume 79.4 Å³ per formula unit, formation energy 0.173 eV/atom

---

### Pb2Tb2O7
Space group Fd-3m (No. 227), 88 atoms in the conventional cell, origin choice 2
Cell: a = 10.635 Å
Tb ×16 at 0.2500 0.5000 0.7500; neighbours 8 O at 2.30–2.49 Å
Pb ×16 at 0.0000 0.0000 0.5000; neighbours 6 O at 2.14 Å
O ×48 at 0.0961 0.8750 0.3750; neighbours 2 Pb at 2.14 Å, 2 Tb at 2.49 Å
O ×8 at 0.8750 0.3750 0.3750; neighbours 4 Tb at 2.30 Å
Volume 150.4 Å³ per formula unit, formation energy -2.345 eV/atom
Same arrangement of atoms: Ce2Sm2O7, Ho2Sn2O7, Lu2Zr2O7, Gd2Hf2O7